## Polymorphs of LiNi2S4 (computed, ±7 meV/atom)

1) Cc, 103.1 Å³ per formula unit, energy above the lowest 90 meV/atom
   Li: 6 S at 2.41–2.67 Å
   Ni: 6 S at 2.28–2.41 Å
   Ni: 6 S at 2.24–2.34 Å
   S: 3 Ni at 2.32–2.41 Å, 1 Li at 2.67 Å
   S: 3 Ni at 2.32–2.41 Å, 1 Li at 2.61 Å
   S: 3 Ni at 2.24–2.28 Å, 2 Li at 2.41–2.52 Å
   S: 3 Ni at 2.24–2.28 Å, 2 Li at 2.42–2.51 Å
2) Fd-3m, 111.8 Å³ per formula unit, energy above the lowest 0 meV/atom
   Li: 4 S at 2.32 Å
   Ni: 6 S at 2.28 Å
   S: 3 Ni at 2.28 Å, 1 Li at 2.32 Å

---

## Polymorphs of LiNi3La4WO12 (±3 kcal/mol)

1) P1, 255.6 Å³ per formula unit, energy above the lowest 10.6 kcal/mol; a = 5.439 Å, b = 5.998 Å, c = 7.845 Å, α = 88.5 °, β = 89.5 °, γ = 87.6 °
   Li: 4 O at 1.79–1.96 Å
   La: 9 O at 2.34–3.28 Å
   Ni: 6 O at 1.98–2.37 Å
   W: 6 O at 1.87–2.03 Å
   O: 0 to 1 Li at 1.79–1.96 Å, 1 to 2 Ni at 1.98–2.37 Å, 3 La at 2.34–3.28 Å, 0 to 1 W at 1.87–2.03 Å

2) P1, 259.8 Å³ per formula unit, energy above the lowest 0.0 kcal/mol; a = 5.461 Å, b = 6.145 Å, c = 7.743 Å, α = 89.9 °, β = 89.5 °, γ = 88.8 °
   Li: 4 O at 1.80–2.29 Å
   La: 9 O at 2.35–3.41 Å
   Ni: 4 to 6 O at 1.92–2.25 Å
   W: 6 O at 1.91–1.97 Å
   O: 0 to 1 Li at 1.80–2.29 Å, 0 to 2 Ni at 1.92–2.25 Å, 3 La at 2.35–3.41 Å, 0 to 1 W at 1.91–1.97 Å

---

## Polymorphs of LiNi3O4 (±1.2 kcal/mol)

1) Cmmm, 69.3 Å³ per formula unit, energy above the lowest 0.9 kcal/mol; a = 5.846 Å, b = 8.281 Å, c = 2.862 Å
   Li: 6 O at 2.06–2.17 Å
   Ni: 6 O at 1.93–2.08 Å
   O: 4 to 5 Ni at 1.93–2.08 Å, 1 to 2 Li at 2.06–2.17 Å

2) C2/m, 69.5 Å³ per formula unit, energy above the lowest 0.0 kcal/mol; a = 8.188 Å, b = 8.234 Å, c = 5.788 Å, β = 134.6 °
   Li: 6 O at 2.02–2.23 Å
   Ni: 6 O at 1.89–2.12 Å
   O: 4 to 5 Ni at 1.89–2.12 Å, 1 to 2 Li at 2.02–2.23 Å

---

## Polymorphs of LiNi3OF5 (±7 meV/atom)

A) P1, 108.1 Å³ per formula unit, energy above the lowest 48 meV/atom; a = 4.946 Å, b = 4.961 Å, c = 5.191 Å, α = 61.7 °, β = 82.3 °, γ = 74.6 °
   Li: 1 O at 1.92 Å, 5 F at 1.95–2.27 Å
   Ni: 1 O at 1.90 Å, 5 F at 2.01–2.10 Å
   O: 3 Ni at 1.90 Å, 1 Li at 1.92 Å
   F: 3 Ni at 2.01–2.10 Å, 1 Li at 1.95–2.27 Å
B) P1, 103.4 Å³ per formula unit, energy above the lowest 0 meV/atom; a = 5.066 Å, b = 5.088 Å, c = 5.405 Å, α = 116.9 °, β = 90.4 °, γ = 119.4 °
   Li: 4 F at 1.93–2.13 Å, 1 O at 2.01 Å
   Ni: 1 O at 1.90–1.92 Å, 5 F at 1.99–2.14 Å
   O: 3 Ni at 1.90–1.92 Å, 1 Li at 2.01 Å
   F: 0 to 1 Li at 1.93–2.13 Å, 3 Ni at 1.99–2.14 Å

---

## Polymorphs of LiNiBO3 (±0.9 kcal/mol)

a) P1, 54.9 Å³ per formula unit, relative energy 0.0 kcal/mol; a = 3.014 Å, b = 7.943 Å, c = 7.946 Å, α = 60.0 °, β = 88.8 °, γ = 88.1 °
   Li: 4 O at 1.92–1.98 Å
   Ni: 5 O at 1.97–2.09 Å
   B: 3 O at 1.37 Å
   O: 1 B at 1.37 Å, 1 to 2 Li at 1.92–1.98 Å, 1 to 2 Ni at 1.97–2.09 Å
b) P-6, 56.1 Å³ per formula unit, relative energy 9.7 kcal/mol; a = 7.966 Å, c = 3.062 Å
   Li: 5 O at 2.00–2.15 Å
   Ni: 5 O at 1.95–2.21 Å
   B: 3 O at 1.37 Å
   O: 1 B at 1.37 Å, 1 to 2 Ni at 1.95–2.21 Å, 1 to 2 Li at 2.00–2.15 Å
c) P2_1/c, 61.8 Å³ per formula unit, relative energy 9.6 kcal/mol; a = 3.049 Å, b = 9.152 Å, c = 9.132 Å, β = 104.1 °
   Li: 4 O at 1.87–2.06 Å
   Ni: 5 O at 1.99–2.03 Å
   B: 3 O at 1.36–1.39 Å
   O: 1 B at 1.36–1.39 Å, 1 to 2 Li at 1.87–2.06 Å, 1 to 2 Ni at 1.99–2.03 Å
d) P2_1/c, 58.6 Å³ per formula unit, relative energy 8.6 kcal/mol; a = 5.604 Å, b = 7.294 Å, c = 7.586 Å, β = 130.9 °
   Li: 4 O at 1.88–2.05 Å
   Ni: 5 O at 1.99–2.07 Å
   B: 3 O at 1.36–1.40 Å
   O: 1 B at 1.36–1.40 Å, 1 to 2 Li at 1.88–2.05 Å, 1 to 2 Ni at 1.99–2.07 Å

---

## Polymorphs of LiNiC2O6 (±6 kJ/mol)

a) P2_1/c, 125.6 Å³ per formula unit, relative energy 11.0 kJ/mol; a = 7.335 Å, b = 9.158 Å, c = 8.779 Å, β = 121.6 °
   Li: 4 O at 1.81–2.00 Å
   Ni: 5 O at 1.85–2.03 Å, 1 Ni at 2.26 Å
   C: 3 O at 1.23–1.31 Å
   O: 1 C at 1.23–1.31 Å, 0 to 1 Li at 1.81–2.00 Å, 0 to 1 Ni at 1.85–2.03 Å

b) P2_1, 108.4 Å³ per formula unit, relative energy 0.0 kJ/mol; a = 4.778 Å, b = 7.575 Å, c = 6.207 Å, β = 105.2 °
   Li: 4 O at 1.92–2.11 Å
   Ni: 6 O at 1.87–2.11 Å
   C: 3 O at 1.25–1.30 Å
   O: 1 C at 1.25–1.30 Å, 1 Ni at 1.87–2.11 Å, 0 to 1 Li at 1.92–2.11 Å